Crystal structures (computed, ±3 kJ/mol per atom)

MgMn6O7F5
Space group P1 (No. 1), 19 atoms in the conventional cell
Cell: a = 5.582 Å, b = 5.747 Å, c = 7.851 Å, α = 97.54 °, β = 108.58 °, γ = 111.72 °
Mg ×1 at 0.0187 0.1584 0.6540; neighbours 4 O at 1.96–2.08 Å, 2 F at 1.98–2.07 Å
Mn ×1 at 0.4592 0.6982 0.1667; neighbours 3 O at 1.86–2.11 Å, 3 F at 1.97–2.38 Å
Mn ×1 at 0.9832 0.3616 0.3332; neighbours 4 O at 1.89–1.97 Å, 2 F at 2.22 Å
Mn ×1 at 0.0338 0.6623 0.6912; neighbours 4 O at 1.81–2.13 Å, 1 F at 2.01 Å
Mn ×1 at 0.6073 0.2966 0.8876; neighbours 3 O at 1.96–2.18 Å, 2 F at 2.14 Å
Mn ×1 at 0.4642 0.0155 0.4901; neighbours 4 O at 1.91–1.94 Å, 1 F at 2.02 Å
Mn ×1 at 0.0273 0.9923 0.0358; neighbours 2 O at 1.86–1.88 Å, 4 F at 1.96–2.17 Å
O ×1 at 0.2548 0.6748 0.3150; neighbours 3 Mn at 1.86–1.93 Å
O ×1 at 0.2612 0.9793 0.6502; neighbours 3 Mn at 1.93–2.18 Å, 1 Mg at 1.99 Å
O ×1 at 0.8433 0.1921 0.0750; neighbours 3 Mn at 1.86–1.96 Å
O ×1 at 0.2154 0.7949 0.9897; neighbours 3 Mn at 1.88–2.13 Å
O ×1 at 0.1919 0.4853 0.5952; neighbours 2 Mn at 1.81–1.89 Å, 1 Mg at 1.96 Å
O ×1 at 0.7586 0.3295 0.6840; neighbours 3 Mn at 1.94–2.03 Å, 1 Mg at 2.08 Å
O ×1 at 0.7319 0.0541 0.3792; neighbours 3 Mn at 1.92–2.11 Å, 1 Mg at 2.08 Å
F ×1 at 0.8149 0.8576 0.7320; neighbours 1 Mg at 1.98 Å, 2 Mn at 2.01–2.17 Å
F ×1 at 0.6915 0.5460 0.3093; neighbours 2 Mn at 1.97–2.22 Å
F ×1 at 0.2347 0.1466 0.3071; neighbours 3 Mn at 1.96–2.22 Å
F ×1 at 0.6834 0.6850 0.0133; neighbours 3 Mn at 2.01–2.14 Å
F ×1 at 0.2486 0.2843 0.9414; neighbours 3 Mn at 2.07–2.38 Å, 1 Mg at 2.07 Å
Volume 212.7 Å³ per formula unit, formation energy -4352 kJ/mol

MgMn6O5F7
Space group P1 (No. 1), 19 atoms in the conventional cell
Cell: a = 5.771 Å, b = 6.149 Å, c = 7.447 Å, α = 113.52 °, β = 95.05 °, γ = 106.93 °
Mg ×1 at 0.6661 0.9900 0.1746; neighbours 2 F at 1.93–1.96 Å, 4 O at 2.00–2.14 Å
Mn ×1 at 0.7155 0.4375 0.1009; neighbours 1 O at 2.02 Å, 4 F at 2.02–2.11 Å
Mn ×1 at 0.2864 0.0020 0.3526; neighbours 3 O at 1.88–1.94 Å, 3 F at 1.91–2.48 Å
Mn ×1 at 0.6864 0.0134 0.6644; neighbours 3 O at 1.84–1.98 Å, 3 F at 2.07–2.46 Å
Mn ×1 at 0.2781 0.5065 0.8487; neighbours 2 O at 2.01–2.15 Å, 4 F at 2.07–2.28 Å, 1 Mn at 2.76 Å
Mn ×1 at 0.0160 0.4828 0.5089; neighbours 2 O at 2.07–2.22 Å, 4 F at 2.12–2.17 Å, 1 Mn at 2.76 Å
Mn ×1 at 0.0578 0.0133 0.0020; neighbours 3 O at 1.90 Å, 3 F at 1.92–2.47 Å
O ×1 at 0.5547 0.8979 0.3897; neighbours 2 Mn at 1.88 Å, 1 Mg at 2.00 Å
O ×1 at 0.2816 0.8649 0.0676; neighbours 3 Mn at 1.92–2.15 Å, 1 Mg at 2.09 Å
O ×1 at 0.0478 0.1346 0.2785; neighbours 3 Mn at 1.90–2.22 Å, 1 Mg at 2.06 Å
O ×1 at 0.7823 0.1141 0.9562; neighbours 3 Mn at 1.92–2.02 Å, 1 Mg at 2.14 Å
O ×1 at 0.9226 0.3091 0.6938; neighbours 3 Mn at 1.84–2.07 Å
F ×1 at 0.0248 0.6733 0.3259; neighbours 3 Mn at 2.03–2.12 Å
F ×1 at 0.4040 0.7084 0.6564; neighbours 3 Mn at 2.07–2.28 Å
F ×1 at 0.9758 0.8254 0.7137; neighbours 3 Mn at 1.92–2.37 Å
F ×1 at 0.3690 0.1995 0.6378; neighbours 3 Mn at 1.91–2.46 Å
F ×1 at 0.6446 0.3242 0.3300; neighbours 1 Mg at 1.96 Å, 3 Mn at 2.11–2.48 Å
F ×1 at 0.3315 0.3326 0.0278; neighbours 3 Mn at 2.06–2.07 Å
F ×1 at 0.6843 0.6752 0.9836; neighbours 1 Mg at 1.93 Å, 3 Mn at 2.02–2.47 Å
Volume 225.5 Å³ per formula unit, formation energy -4659 kJ/mol